Relaxed crystal structures (calculated, from a machine-learned potential, ±0.7 kcal/mol per atom)

### Ba2MgCuNi2F14
Space group C2/c (No. 15), 80 atoms in the conventional cell
Cell: a = 13.228 Å, b = 5.538 Å, c = 13.771 Å, β = 90.73 °
Ba ×8 at 0.7088 0.4959 0.3796
Mg ×4 at 0.5000 0.8456 0.2500
Cu ×4 at 0.5000 0.0000 0.0000
Ni ×8 at 0.6224 0.4949 0.1235
F ×8 at 0.9909 0.9621 0.6522
F ×8 at 0.6167 0.2749 0.5304
F ×8 at 0.7451 0.9864 0.4020
F ×8 at 0.5317 0.0165 0.3675
F ×8 at 0.6432 0.7578 0.2230
F ×8 at 0.6433 0.2711 0.2154
F ×8 at 0.8915 0.2609 0.9770
Volume 252.2 Å³ per formula unit, formation energy -1324 kcal/mol

### Rb2AgTaI6
Space group Fm-3m (No. 225), 40 atoms in the conventional cell
Cell: a = 11.556 Å
Rb ×8 at 0.2500 0.2500 0.2500
Ta ×4 at 0.5000 0.5000 0.5000
Ag ×4 at 0.5000 0.5000 0.0000
I ×24 at 0.5000 0.5000 0.2561
Volume 385.8 Å³ per formula unit, formation energy -191 kcal/mol

### NiN2I2
Space group Pc (No. 7), 10 atoms in the conventional cell
Cell: a = 4.059 Å, b = 7.128 Å, c = 8.793 Å, β = 112.87 °
Ni ×2 at 0.9317 0.6590 0.0357
I ×2 at 0.3361 0.9557 0.2998
I ×2 at 0.7139 0.5910 0.6684
N ×2 at 0.8988 0.8822 0.0958
N ×2 at 0.1196 0.5872 0.9005
Volume 117.2 Å³ per formula unit, formation energy 136 kcal/mol

### Si
Space group Im-3m (No. 229), 12 atoms in the conventional cell
Cell: a = 6.676 Å
Si ×12 at 0.5000 0.0000 0.7500
Volume 24.8 Å³ per formula unit, formation energy 7 kcal/mol

### MgMo4Te4Se2S2
Space group Cm (No. 8), 26 atoms in the conventional cell
Cell: a = 5.840 Å, b = 3.372 Å, c = 38.790 Å, β = 90.12 °
Mg ×2 at 0.3302 0.0000 0.3638
Te ×2 at 0.1684 0.5000 0.7007
Te ×2 at 0.3328 0.0000 0.0534
Te ×2 at 0.3342 0.0000 0.1491
Te ×2 at 0.1670 0.5000 0.6050
Mo ×2 at 0.1669 0.5000 0.1012
Mo ×2 at 0.1660 0.5000 0.4787
Mo ×2 at 0.3358 0.0000 0.2694
Mo ×2 at 0.3344 0.0000 0.6529
Se ×2 at 0.3321 0.0000 0.4365
Se ×2 at 0.3333 0.0000 0.5209
S ×2 at 0.1696 0.5000 0.3089
S ×2 at 0.1686 0.5000 0.2313
Volume 381.9 Å³ per formula unit, formation energy -139 kcal/mol

### LiCu2Rh4O8
Space group P1 (No. 1), 15 atoms in the conventional cell
Cell: a = 5.935 Å, b = 6.014 Å, c = 6.025 Å, α = 91.41 °, β = 117.32 °, γ = 118.88 °
Li ×1 at 0.8167 0.9683 0.6512
Cu ×1 at 0.0070 0.9340 0.0847
Cu ×1 at 0.4511 0.6668 0.1805
Rh ×1 at 0.2486 0.3821 0.6213
Rh ×1 at 0.2526 0.8848 0.6236
Rh ×1 at 0.7452 0.3732 0.1202
Rh ×1 at 0.7490 0.3803 0.6218
O ×1 at 0.7833 0.1646 0.3867
O ×1 at 0.2196 0.6072 0.3708
O ×1 at 0.2954 0.1535 0.4263
O ×1 at 0.2055 0.6184 0.8243
O ×1 at 0.7784 0.6268 0.3968
O ×1 at 0.7101 0.5860 0.8560
O ×1 at 0.7143 0.1325 0.8477
O ×1 at 0.2730 0.1464 0.8632
Volume 158.7 Å³ per formula unit, formation energy -315 kcal/mol